A4MnS7 in Cm (No. 8): A = Dy, Ho, Er, Tm and Yb (calculated, from a machine-learned potential, ±0.03 eV/atom)

| compound | a (Å) | b (Å) | c (Å) | β (°) | volume per formula unit (Å³) | formation energy (eV/atom) |
| --- | --- | --- | --- | --- | --- | --- |
| Dy4MnS7 | 12.515 | 3.789 | 11.384 | 105.4 | 260.3 | -2.167 |
| Ho4MnS7 | 12.476 | 3.771 | 11.357 | 105.3 | 257.7 | -2.169 |
| Er4MnS7 | 12.440 | 3.755 | 11.330 | 105.2 | 255.4 | -2.174 |
| Tm4MnS7 | 12.401 | 3.738 | 11.309 | 105.1 | 253.1 | -2.147 |
| Yb4MnS7 | 12.362 | 3.724 | 11.267 | 104.9 | 250.6 | -1.914 |

---

M4PdGa12 in Im-3m (No. 229): M = Gd, Tb, Dy, Ho, Er, Tm and Lu (±5 kJ/mol per atom)

| compound | a (Å) | volume per formula unit (Å³) | M–Ga distance (Å) | formation energy from the elements (kJ/mol) |
| --- | --- | --- | --- | --- |
| Gd4PdGa12 | 8.577 | 315.5 | 3.03 | -1153 |
| Tb4PdGa12 | 8.540 | 311.5 | 3.02 | -1164 |
| Dy4PdGa12 | 8.523 | 309.5 | 3.01 | -1160 |
| Ho4PdGa12 | 8.505 | 307.6 | 3.01 | -1155 |
| Er4PdGa12 | 8.484 | 305.4 | 3.00 | -1136 |
| Tm4PdGa12 | 8.472 | 304.0 | 3.00 | -1105 |
| Lu4PdGa12 | 8.439 | 300.5 | 2.98 | -1019 |

---

M4RhIn in F-43m (No. 216): M = Tb, Dy, Ho, Er, Tm and Lu (±0.05 eV per atom)

compound,a (Å),M–Rh distance (Å),formation energy (eV per formula unit)
Tb4RhIn,13.562,2.80,-3.42
Dy4RhIn,13.485,2.78,-3.49
Ho4RhIn,13.437,2.77,-3.54
Er4RhIn,13.393,2.77,-3.56
Tm4RhIn,13.354,2.76,-3.56
Lu4RhIn,13.254,2.75,-3.56

---

Dy5M2Bi in I4/mcm (No. 140): M = Ni, Pd and Pt

compound,a (Å),c (Å),volume per formula unit (Å³),formation energy from the elements (eV per formula unit)
Dy5Ni2Bi,7.655,13.231,193.8,-4.26
Dy5Pd2Bi,7.782,13.336,201.9,-6.20
Dy5Pt2Bi,7.783,13.364,202.4,-7.91

---

Z5B2O6F9 in C2/c (No. 15): Z = Dy, Ho, Er and Tm (±3 kJ/mol per atom)

compound   a (Å)   b (Å)  c (Å)  β (°)  Z–F distance (Å)  energy of formation (kJ/mol)
Dy5B2O6F9  20.421  6.102  8.244  100.2  2.22              -8403
Ho5B2O6F9  20.337  6.064  8.214  100.2  2.21              -8427
Er5B2O6F9  20.275  6.036  8.185  100.2  2.19              -8446
Tm5B2O6F9  20.235  5.999  8.162  100.3  2.18              -8418

---

Q5B8Si2 in P4/mbm (No. 127): Q = Sm, Tb, Dy and Ho (±5 kJ/mol per atom)

- Sm5B8Si2: a 7.280 Å, c 8.295 Å, volume per formula unit 219.8 Å³, Q–B distance 2.69 Å, formation energy -988 kJ/mol
- Tb5B8Si2: a 7.211 Å, c 8.108 Å, volume per formula unit 210.8 Å³, Q–B distance 2.64 Å, formation energy -1042 kJ/mol
- Dy5B8Si2: a 7.182 Å, c 8.040 Å, volume per formula unit 207.3 Å³, Q–B distance 2.63 Å, formation energy -1059 kJ/mol
- Ho5B8Si2: a 7.157 Å, c 7.994 Å, volume per formula unit 204.7 Å³, Q–B distance 2.61 Å, formation energy -1075 kJ/mol